Crystal structures (calculated, from a machine-learned potential, ±0.05 eV per atom)

EuIn2
Space group P6_3/mmc (No. 194), 6 atoms in the conventional cell
Cell: a = 4.946 Å, c = 7.778 Å
Eu ×2 at 0.0000 0.0000 0.2500
In ×4 at 0.3333 0.6667 0.4551
Volume 82.4 Å³ per formula unit, formation energy -1.90 eV per formula unit
Same arrangement of atoms: BaTl2, ThHg2

---

EuIn3
Space group Pm-3m (No. 221), 4 atoms in the conventional cell
Cell: a = 4.677 Å
Eu ×1 at 0.5000 0.5000 0.5000
In ×3 at 0.5000 0.0000 0.0000
Volume 102.3 Å³ per formula unit, formation energy -1.85 eV per formula unit
Same arrangement of atoms: SmPd3, CeEr3, ErRu3, NaNi3

---

EuMnIn
Space group P-6m2 (No. 187), 3 atoms in the conventional cell
Cell: a = 4.965 Å, c = 3.701 Å
Eu ×1 at 0.6667 0.3333 0.5000
Mn ×1 at 0.3333 0.6667 0.0000
In ×1 at 0.0000 0.0000 0.0000
Volume 79.0 Å³ per formula unit, formation energy -0.59 eV per formula unit

---

Eu2InNbO6
Space group Fm-3m (No. 225), 40 atoms in the conventional cell
Cell: a = 8.121 Å
Eu ×8 at 0.2500 0.2500 0.2500
Nb ×4 at 0.0000 0.0000 0.5000
In ×4 at 0.0000 0.0000 0.0000
O ×24 at 0.7585 0.0000 0.5000
Volume 133.9 Å³ per formula unit, formation energy -28.95 eV per formula unit
Same arrangement of atoms: Rb2NaGaF6, Cs2LiCeF6, Ba2MnTeO6, NiLa2MnO6

---

EuInSnNbO6
Space group F-43m (No. 216), 40 atoms in the conventional cell
Cell: a = 8.123 Å
Eu ×4 at 0.7500 0.7500 0.7500
Nb ×4 at 0.5000 0.5000 0.5000
In ×4 at 0.5000 0.0000 0.5000
Sn ×4 at 0.2500 0.7500 0.7500
O ×24 at 0.2585 0.5000 0.5000
Volume 134.0 Å³ per formula unit, formation energy -23.62 eV per formula unit
Same arrangement of atoms: KLaDySbO6, SrCaDyVO6, SrEuDySbO6, KPrYSbO6

---

EuNiIn4
Space group Cmcm (No. 63), 24 atoms in the conventional cell
Cell: a = 4.420 Å, b = 16.786 Å, c = 7.193 Å
Eu ×4 at 0.0000 0.6209 0.7500
In ×8 at 0.5000 0.6884 0.4514
In ×4 at 0.5000 0.9254 0.7500
In ×4 at 0.0000 0.0000 0.0000
Ni ×4 at 0.5000 0.7742 0.7500
Volume 133.4 Å³ per formula unit, formation energy -2.63 eV per formula unit